Relaxed crystal structure (calculated, from a machine-learned potential, ±3 kJ/mol per atom)

### Ca3La32Os5I60
Space group P-1 (No. 2), 100 atoms in the conventional cell
Cell: a = 10.019 Å, b = 10.053 Å, c = 42.662 Å, α = 90.47 °, β = 90.54 °, γ = 107.73 °
Ca ×2 at 0.6074 0.6077 0.7006; neighbours 6 I at 3.11–3.13 Å
Ca ×1 at 0.0000 0.0000 0.5000; neighbours 6 I at 3.11 Å
La ×2 at 0.9977 0.9316 0.7418; neighbours 5 I at 3.25–3.44 Å
La ×2 at 0.3892 0.3235 0.5412; neighbours 5 I at 3.25–3.45 Å
La ×2 at 0.7825 0.7163 0.3402; neighbours 5 I at 3.25–3.46 Å
La ×2 at 0.1766 0.1117 0.1393; neighbours 5 I at 3.25–3.44 Å
La ×2 at 0.5897 0.5229 0.9398; neighbours 5 I at 3.25–3.41 Å
La ×2 at 0.6334 0.9184 0.7800; neighbours 5 I at 3.20–3.38 Å
La ×2 at 0.0246 0.3108 0.5794; neighbours 5 I at 3.20–3.38 Å
La ×2 at 0.4180 0.7039 0.3785; neighbours 5 I at 3.20–3.38 Å
La ×2 at 0.8114 0.0973 0.1777; neighbours 5 I at 3.20–3.37 Å
La ×2 at 0.2261 0.5088 0.9785; neighbours 5 I at 3.22–3.38 Å
La ×2 at 0.8174 0.6038 0.7950; neighbours 5 I at 3.18–3.36 Å
La ×2 at 0.2087 0.9956 0.5949; neighbours 5 I at 3.18–3.36 Å
La ×2 at 0.6020 0.3885 0.3941; neighbours 5 I at 3.18–3.36 Å
La ×2 at 0.9950 0.7828 0.1930; neighbours 5 I at 3.18–3.36 Å
La ×2 at 0.4058 0.1966 0.9933; neighbours 5 I at 3.20–3.37 Å
La ×2 at 0.7834 0.7836 0.0967; neighbours 6 I at 3.18–3.23 Å
Os ×2 at 0.9113 0.9107 0.8014
Os ×2 at 0.3033 0.3035 0.6005
Os ×1 at 0.5000 0.5000 0.0000
I ×2 at 0.7055 0.9334 0.7063; neighbours 1 Ca at 3.13 Å, 2 La at 3.23–3.29 Å
I ×2 at 0.0973 0.3258 0.5057; neighbours 1 Ca at 3.13 Å, 2 La at 3.23–3.29 Å
I ×2 at 0.4903 0.7183 0.3048; neighbours 1 Ca at 3.13 Å, 2 La at 3.23–3.29 Å
I ×2 at 0.8860 0.1198 0.1033; neighbours 3 La at 3.23–3.30 Å
I ×2 at 0.3032 0.5488 0.9040; neighbours 3 La at 3.19–3.32 Å
I ×2 at 0.5012 0.5805 0.7693; neighbours 1 Ca at 3.11 Å, 2 La at 3.28 Å
I ×2 at 0.8933 0.9728 0.5687; neighbours 1 Ca at 3.11 Å, 2 La at 3.27 Å
I ×2 at 0.2865 0.3658 0.3680; neighbours 1 Ca at 3.11 Å, 2 La at 3.27 Å
I ×2 at 0.6747 0.7565 0.1677; neighbours 3 La at 3.22–3.31 Å
I ×2 at 0.0801 0.1674 0.9709; neighbours 3 La at 3.18–3.32 Å
I ×2 at 0.9033 0.5979 0.7223; neighbours 1 Ca at 3.13 Å, 2 La at 3.23–3.29 Å
I ×2 at 0.2951 0.9898 0.5221; neighbours 1 Ca at 3.13 Å, 2 La at 3.24–3.29 Å
I ×2 at 0.6881 0.3825 0.3213; neighbours 1 Ca at 3.13 Å, 2 La at 3.24–3.29 Å
I ×2 at 0.0881 0.7759 0.1201; neighbours 3 La at 3.23–3.31 Å
I ×2 at 0.5155 0.1866 0.9213; neighbours 3 La at 3.19–3.32 Å
I ×2 at 0.1101 0.2698 0.7368; neighbours 3 La at 3.18–3.46 Å
I ×2 at 0.5022 0.6617 0.5356; neighbours 3 La at 3.18–3.45 Å
I ×2 at 0.8947 0.0544 0.3348; neighbours 3 La at 3.18–3.44 Å
I ×2 at 0.2919 0.4508 0.1352; neighbours 3 La at 3.18–3.41 Å
I ×2 at 0.7072 0.8618 0.9366; neighbours 3 La at 3.20–3.44 Å
I ×2 at 0.8968 0.2858 0.6484; neighbours 3 La at 3.20–3.38 Å
I ×2 at 0.2902 0.6792 0.4475; neighbours 3 La at 3.20–3.38 Å
I ×2 at 0.6820 0.0712 0.2464; neighbours 3 La at 3.20–3.38 Å
I ×2 at 0.0900 0.4795 0.0471; neighbours 3 La at 3.22–3.38 Å
I ×2 at 0.5038 0.8932 0.8488; neighbours 3 La at 3.20–3.37 Å
I ×2 at 0.5086 0.9601 0.6156; neighbours 3 La at 3.24–3.36 Å
I ×2 at 0.9021 0.3532 0.4147; neighbours 3 La at 3.24–3.36 Å
I ×2 at 0.2938 0.7457 0.2139; neighbours 3 La at 3.24–3.36 Å
I ×2 at 0.7006 0.1540 0.0155; neighbours 3 La at 3.24–3.37 Å
I ×2 at 0.1160 0.5665 0.8161; neighbours 3 La at 3.24–3.36 Å
Volume 4092.5 Å³ per formula unit, formation energy -14400 kJ/mol

* * *

Relaxed crystal structures (±6 kJ/mol per atom)

### Fe5BSi2
Space group I4/mcm (No. 140), 32 atoms in the conventional cell
Cell: a = 8.692 Å, c = 4.431 Å
Fe ×16 at 0.7078 0.5719 0.5000; neighbours 2 B at 2.21 Å, 4 Si at 2.30–2.60 Å, 9 Fe at 2.54–2.84 Å
Fe ×4 at 0.0000 0.5000 0.2500; neighbours 10 Fe at 2.22–2.84 Å, 4 Si at 2.33 Å
Si ×8 at 0.1671 0.6671 0.5000; neighbours 10 Fe at 2.30–2.60 Å
B ×4 at 0.5000 0.5000 0.2500; neighbours 8 Fe at 2.21 Å
Volume 83.7 Å³ per formula unit, formation energy -190 kJ/mol

### Pr2Fe20Si2C
Space group P-1 (No. 2), 25 atoms in the conventional cell
Cell: a = 6.417 Å, b = 7.791 Å, c = 7.820 Å, α = 81.15 °, β = 65.85 °, γ = 66.51 °
Pr ×2 at 0.8743 0.7492 0.2534; neighbours 1 C at 2.63 Å, 20 Fe at 3.08–3.47 Å, 2 Si at 3.50–3.53 Å
Fe ×2 at 0.6507 0.1751 0.4154; neighbours 1 C at 1.87 Å, 10 Fe at 2.41–2.70 Å, 2 Pr at 3.19–3.27 Å
Fe ×2 at 0.6469 0.9194 0.6770; neighbours 1 C at 1.88 Å, 1 Si at 2.39 Å, 9 Fe at 2.40–2.68 Å, 2 Pr at 3.19–3.27 Å
Fe ×2 at 0.0588 0.6650 0.5806; neighbours 11 Fe at 2.44–3.48 Å, 2 Pr at 3.12–3.22 Å
Fe ×2 at 0.0597 0.0805 0.1608; neighbours 1 Si at 2.42 Å, 10 Fe at 2.46–3.43 Å, 2 Pr at 3.13–3.23 Å
Fe ×2 at 0.2215 0.5766 0.8374; neighbours 1 Si at 2.44 Å, 10 Fe at 2.48–3.44 Å, 2 Pr at 3.08–3.22 Å
Fe ×2 at 0.2348 0.3265 0.0793; neighbours 2 Si at 2.41–2.43 Å, 8 Fe at 2.47–2.71 Å, 2 Pr at 3.15–3.28 Å
Fe ×2 at 0.3201 0.4235 0.3228; neighbours 9 Fe at 2.39–2.68 Å, 1 Si at 2.40 Å, 2 Pr at 3.16–3.31 Å
Fe ×2 at 0.3176 0.8228 0.9210; neighbours 2 Si at 2.41 Å, 8 Fe at 2.48–2.68 Å, 2 Pr at 3.16–3.35 Å
Fe ×2 at 0.6281 0.2513 0.7497; neighbours 2 Si at 2.62–2.67 Å, 10 Fe at 2.63–2.77 Å, 2 Pr at 3.18–3.24 Å
Fe ×1 at 0.0000 0.0000 0.5000; neighbours 10 Fe at 2.40–2.64 Å, 2 Pr at 3.45 Å
Fe ×1 at 0.5000 0.5000 0.5000; neighbours 10 Fe at 2.39–2.67 Å, 2 Pr at 3.47 Å
Si ×1 at 0.5000 0.0000 0.0000; neighbours 10 Fe at 2.39–2.67 Å, 2 Pr at 3.53 Å
Si ×1 at 0.5000 0.5000 0.0000; neighbours 10 Fe at 2.40–2.62 Å, 2 Pr at 3.50 Å
C ×1 at 0.5000 0.0000 0.5000; neighbours 4 Fe at 1.87 Å, 2 Pr at 2.63 Å
Volume 327.1 Å³ per formula unit, formation energy -156 kJ/mol

### Np2Ni2In
Space group P4/mbm (No. 127), 10 atoms in the conventional cell
Cell: a = 7.358 Å, c = 3.606 Å
Np ×4 at 0.6722 0.1722 0.5000; neighbours 6 Ni at 2.77–2.86 Å, 4 In at 3.27 Å, 7 Np at 3.58–3.85 Å
In ×2 at 0.0000 0.0000 0.0000; neighbours 4 Ni at 2.91 Å, 8 Np at 3.27 Å
Ni ×4 at 0.6252 0.8748 0.0000; neighbours 1 Ni at 2.61 Å, 6 Np at 2.77–2.86 Å, 2 In at 2.91 Å
Volume 97.6 Å³ per formula unit, formation energy -132 kJ/mol
Same arrangement of atoms: Nd2Rh2Cd, Np2Pd2In, Yb2Cu2In, MgDy2Cu2